# Crystal structures (calculated, machine-learned potential, ±1.5 kcal/mol per atom)

U3HfSb5
Space group P6_3/mcm (No. 193), 18 atoms in the conventional cell
Cell: a = 9.215 Å, c = 6.144 Å
Hf ×2 at 0.0000 0.0000 0.0000
U ×6 at 0.0000 0.6152 0.2500
Sb ×4 at 0.6667 0.3333 0.0000
Sb ×6 at 0.0000 0.2687 0.2500
Volume 225.9 Å³ per formula unit, formation energy -152 kcal/mol
Same arrangement of atoms: Pr3MnBi5, Nd3TiSb5, Nd3HfSb5, U3TiSb5

---

LaF3
Space group P6_3cm (No. 185), 24 atoms in the conventional cell
Cell: a = 7.138 Å, c = 7.312 Å
La ×6 at 0.0000 0.6736 0.2522
F ×4 at 0.3333 0.6667 0.7062
F ×2 at 0.0000 0.0000 0.3240
F ×6 at 0.0000 0.7201 0.5835
F ×6 at 0.0000 0.6247 0.9202
Volume 53.8 Å³ per formula unit, formation energy -412 kcal/mol
Same arrangement of atoms: UF3, YH3, NdF3

---

# Crystal structures (±5 kJ/mol per atom)

### Ba2MgNi3YO8
Space group Cm (No. 8), 30 atoms in the conventional cell
Cell: a = 27.181 Å, b = 4.054 Å, c = 3.636 Å, β = 94.15 °
Ba ×2 at 0.9674 0.5000 0.5921; neighbours 9 O at 2.68–3.21 Å
Ba ×2 at 0.3227 0.0000 0.5156; neighbours 10 O at 2.66–3.06 Å
Y ×2 at 0.1801 0.0000 0.4252; neighbours 6 O at 2.11–2.41 Å
Mg ×2 at 0.1034 0.5000 0.8383; neighbours 4 O at 1.94–2.10 Å
Ni ×2 at 0.0606 0.0000 0.2253; neighbours 4 O at 1.80–2.13 Å
Ni ×2 at 0.3865 0.5000 0.0489; neighbours 5 O at 1.85–2.04 Å
Ni ×2 at 0.2431 0.5000 0.9703; neighbours 5 O at 1.91–2.18 Å
O ×2 at 0.0776 0.5000 0.3262; neighbours 2 Mg at 1.94 Å, 2 Ni at 2.11 Å, 1 Ba at 3.21 Å
O ×2 at 0.1224 0.0000 0.8970; neighbours 2 Mg at 2.10 Å, 1 Ni at 2.13 Å, 2 Y at 2.39–2.41 Å
O ×2 at 0.3945 0.0000 0.0544; neighbours 2 Ni at 2.04 Å, 4 Ba at 2.66–2.69 Å
O ×2 at 0.9949 0.0000 0.1107; neighbours 1 Ni at 1.80 Å, 4 Ba at 2.81–2.83 Å
O ×2 at 0.2020 0.5000 0.4645; neighbours 2 Ni at 2.08–2.18 Å, 2 Y at 2.11 Å
O ×2 at 0.2320 0.0000 0.9655; neighbours 2 Ni at 2.05 Å, 2 Y at 2.26–2.33 Å, 2 Ba at 3.06 Å
O ×2 at 0.3135 0.5000 0.0105; neighbours 2 Ni at 1.91–1.98 Å, 4 Ba at 2.73 Å
O ×2 at 0.3989 0.5000 0.5555; neighbours 2 Ni at 1.85 Å, 4 Ba at 2.75–2.89 Å
Volume 199.8 Å³ per formula unit, formation energy -3210 kJ/mol

---

### Cs2SeCl6
Space group Fm-3m (No. 225), 36 atoms in the conventional cell
Cell: a = 10.142 Å
Cs ×8 at 0.2500 0.7500 0.2500; neighbours 12 Cl at 3.59 Å
Se ×4 at 0.0000 0.0000 0.5000; neighbours 6 Cl at 2.40 Å
Cl ×24 at 0.0000 0.2633 0.0000; neighbours 1 Se at 2.40 Å, 4 Cs at 3.59 Å
Volume 260.8 Å³ per formula unit, formation energy -1166 kJ/mol
Same arrangement of atoms: Rb2MnCl6, Mg2OsH6, Rb2VCl6, Cs2PdCl6

---

### La5FePb3
Space group P6_3/mcm (No. 193), 18 atoms in the conventional cell
Cell: a = 9.648 Å, c = 6.860 Å
La ×6 at 0.7495 0.0000 0.2500; neighbours 2 Fe at 2.96 Å, 5 Pb at 3.31–3.69 Å, 10 La at 4.06–4.20 Å
La ×4 at 0.3333 0.6667 0.5000; neighbours 8 La at 3.43–4.06 Å, 6 Pb at 3.44 Å
Fe ×2 at 0.0000 0.0000 0.5000; neighbours 6 La at 2.96 Å, 2 Fe at 3.43 Å
Pb ×6 at 0.3911 0.0000 0.2500; neighbours 9 La at 3.31–3.69 Å
Volume 276.5 Å³ per formula unit, formation energy -448 kJ/mol
Same arrangement of atoms: Lu5CuPb3, Pr5AgSn3

---

### K3Sb7S3O9
Space group P6_3 (No. 173), 44 atoms in the conventional cell
Cell: a = 14.277 Å, c = 5.584 Å
K ×6 at 0.8942 0.1874 0.1377; neighbours 6 O at 2.73–2.94 Å, 1 S at 3.16 Å
Sb ×6 at 0.7143 0.1611 0.6425; neighbours 3 O at 1.96–1.99 Å
Sb ×6 at 0.9793 0.3842 0.6327; neighbours 3 O at 1.97–2.00 Å
Sb ×2 at 0.3333 0.6667 0.7599; neighbours 3 S at 2.41 Å
S ×6 at 0.4636 0.8356 0.5790; neighbours 1 Sb at 2.41 Å, 1 K at 3.16 Å
O ×6 at 0.2252 0.3528 0.1275; neighbours 2 Sb at 1.97–2.00 Å, 2 K at 2.83–2.94 Å
O ×6 at 0.3568 0.2980 0.3865; neighbours 2 Sb at 1.97–1.99 Å, 2 K at 2.77–2.79 Å
O ×6 at 0.7086 0.0604 0.8885; neighbours 2 Sb at 1.96–1.99 Å, 2 K at 2.73–2.74 Å
Volume 492.9 Å³ per formula unit, formation energy -2921 kJ/mol

---

### MgTi2Se4O12
Space group P1 (No. 1), 19 atoms in the conventional cell
Cell: a = 4.815 Å, b = 6.627 Å, c = 8.557 Å, α = 88.71 °, β = 88.28 °, γ = 68.85 °
Mg ×1 at 0.5065 0.5350 0.1430; neighbours 5 O at 1.97–2.20 Å
Ti ×1 at 0.5134 0.5244 0.5098; neighbours 6 O at 1.88–2.16 Å
Ti ×1 at 0.4589 0.0148 0.9933; neighbours 6 O at 1.73–2.27 Å
Se ×1 at 0.8383 0.8513 0.3233; neighbours 3 O at 1.68–1.74 Å
Se ×1 at 0.1015 0.6653 0.8386; neighbours 3 O at 1.67–1.71 Å
Se ×1 at 0.1443 0.1817 0.6307; neighbours 3 O at 1.66–1.72 Å
Se ×1 at 0.0841 0.2898 0.2359; neighbours 2 O at 1.77–1.84 Å
O ×1 at 0.8035 0.8947 0.8449; neighbours 1 Se at 1.67 Å, 1 Ti at 1.99 Å
O ×1 at 0.1830 0.6431 0.3307; neighbours 1 Se at 1.74 Å, 1 Mg at 2.15 Å, 1 Ti at 2.16 Å
O ×1 at 0.1247 0.0500 0.1358; neighbours 1 Se at 1.77 Å, 1 Ti at 1.94 Å
O ×1 at 0.8457 0.4228 0.6395; neighbours 1 Se at 1.72 Å, 1 Ti at 1.88 Å
O ×1 at 0.3524 0.7131 0.9547; neighbours 1 Se at 1.71 Å, 1 Mg at 1.97 Å, 1 Ti at 2.27 Å
O ×1 at 0.6308 0.7742 0.4564; neighbours 1 Se at 1.68 Å, 1 Ti at 1.97 Å
O ×1 at 0.7164 0.3635 0.3348; neighbours 1 Se at 1.84 Å, 1 Ti at 1.89 Å, 1 Mg at 2.05 Å
O ×1 at 0.1993 0.1493 0.8216; neighbours 1 Se at 1.66 Å, 1 Ti at 1.94 Å
O ×1 at 0.2400 0.7086 0.6594; neighbours 1 Se at 1.71 Å, 1 Ti at 1.92 Å
O ×1 at 0.7123 0.7806 0.1549; neighbours 1 Se at 1.72 Å, 1 Ti at 2.11 Å, 1 Mg at 2.20 Å
O ×1 at 0.4110 0.2784 0.5730; neighbours 1 Se at 1.69 Å, 1 Ti at 1.93 Å
O ×1 at 0.5089 0.2427 0.0602; neighbours 1 Ti at 1.73 Å, 1 Mg at 2.07 Å
Volume 254.5 Å³ per formula unit, formation energy -3248 kJ/mol

---

### LiCa2Ag
Space group Fm-3m (No. 225), 16 atoms in the conventional cell
Cell: a = 7.573 Å
Li ×4 at 0.5000 0.5000 0.0000; neighbours 8 Ca at 3.28 Å
Ca ×8 at 0.7500 0.7500 0.2500; neighbours 4 Ag at 3.28 Å, 4 Li at 3.28 Å, 6 Ca at 3.79 Å
Ag ×4 at 0.0000 0.0000 0.5000; neighbours 8 Ca at 3.28 Å
Volume 108.6 Å³ per formula unit, formation energy -36 kJ/mol
Same arrangement of atoms: BeTi2Zn, Ca2PdAu, MgLu2Hg, Er2TlIn